## Crystal structure (computed, ±3 kJ/mol per atom)

### Ca3Fe4Sb6O24
Space group P-1 (No. 2), 37 atoms in the conventional cell
Cell: a = 7.317 Å, b = 8.272 Å, c = 9.084 Å, α = 104.12 °, β = 105.42 °, γ = 107.59 °
Ca ×1 at 0.0000 0.5000 0.5000; neighbours 8 O at 2.36–2.63 Å
Ca ×2 at 0.3738 0.3590 0.7701; neighbours 7 O at 2.30–2.68 Å
Fe ×2 at 0.3643 0.8872 0.5674; neighbours 5 O at 1.83–2.08 Å
Fe ×2 at 0.1588 0.1612 0.0016; neighbours 6 O at 1.90–2.12 Å
Sb ×2 at 0.9118 0.3720 0.8269; neighbours 6 O at 1.89–2.02 Å
Sb ×2 at 0.8940 0.9268 0.6222; neighbours 6 O at 1.87–2.15 Å
Sb ×2 at 0.3755 0.7811 0.9306; neighbours 6 O at 1.92–2.07 Å
O ×2 at 0.8069 0.6832 0.4958; neighbours 1 Sb at 1.87 Å, 2 Ca at 2.30–2.36 Å
O ×2 at 0.1611 0.5298 0.8059; neighbours 2 Sb at 1.98–2.00 Å, 2 Ca at 2.43–2.63 Å
O ×2 at 0.7617 0.3394 0.6107; neighbours 1 Sb at 1.89 Å, 1 Fe at 1.91 Å, 1 Ca at 2.45 Å
O ×2 at 0.6416 0.9666 0.5892; neighbours 2 Fe at 1.87–2.08 Å, 1 Sb at 1.93 Å
O ×2 at 0.5703 0.6600 0.9518; neighbours 1 Fe at 1.94 Å, 1 Sb at 1.97 Å, 2 Ca at 2.36–2.50 Å
O ×2 at 0.3487 0.7545 0.1392; neighbours 2 Sb at 2.01 Å, 1 Ca at 2.51 Å
O ×2 at 0.1671 0.0047 0.5942; neighbours 1 Fe at 2.00 Å, 2 Sb at 2.01–2.15 Å, 1 Ca at 2.68 Å
O ×2 at 0.0640 0.0928 0.1609; neighbours 2 Fe at 1.90–2.10 Å, 1 Sb at 1.97 Å
O ×2 at 0.6762 0.2310 0.2909; neighbours 1 Fe at 1.83 Å, 1 Sb at 1.92 Å, 1 Ca at 2.56 Å
O ×2 at 0.0783 0.3892 0.0471; neighbours 2 Sb at 1.99 Å, 1 Fe at 2.12 Å
O ×2 at 0.0340 0.1890 0.7750; neighbours 2 Sb at 2.00–2.03 Å, 1 Fe at 2.12 Å, 1 Ca at 2.48 Å
O ×2 at 0.3343 0.0136 0.9836; neighbours 2 Sb at 2.00–2.07 Å, 1 Fe at 2.03 Å
Volume 472.8 Å³ per formula unit, formation energy -6796 kJ/mol